Crystal structures (calculated, ±0.05 eV per atom)

### Ce3NS3
Space group Pnma (No. 62), 28 atoms in the conventional cell
Cell: a = 12.028 Å, b = 4.065 Å, c = 12.963 Å
Ce ×4 at 0.9069 0.2500 0.8753; neighbours 1 N at 2.30 Å, 6 S at 2.84–3.53 Å
Ce ×4 at 0.2702 0.2500 0.8691; neighbours 1 N at 2.32 Å, 6 S at 2.86–3.12 Å
Ce ×4 at 0.4646 0.2500 0.1507; neighbours 2 N at 2.39 Å, 6 S at 2.86–3.75 Å
S ×4 at 0.1446 0.2500 0.5026; neighbours 6 Ce at 2.86–3.53 Å
S ×4 at 0.9245 0.2500 0.1067; neighbours 6 Ce at 2.88–3.18 Å
S ×4 at 0.2338 0.2500 0.2037; neighbours 6 Ce at 2.84–3.75 Å
N ×4 at 0.9472 0.2500 0.7019; neighbours 4 Ce at 2.30–2.39 Å
Volume 158.4 Å³ per formula unit, formation energy −15.88 eV per formula unit

### Hg3SiS2F6
Space group P-3m1 (No. 164), 12 atoms in the conventional cell
Cell: a = 7.268 Å, c = 4.536 Å
Si ×1 at 0.0000 0.0000 0.0000; neighbours 6 F at 1.69 Å
Hg ×3 at 0.5000 0.0000 0.5000; neighbours 2 S at 2.34 Å
S ×2 at 0.3333 0.6667 0.7284; neighbours 3 Hg at 2.34 Å
F ×6 at 0.1102 0.8898 0.7881; neighbours 1 Si at 1.69 Å
Volume 207.5 Å³ per formula unit, formation energy −23.53 eV per formula unit

### FeTaO4
Space group P2/c (No. 13), 12 atoms in the conventional cell
Cell: a = 4.620 Å, b = 5.602 Å, c = 4.992 Å, β = 90.20 °
Ta ×2 at 0.5000 0.8212 0.2500; neighbours 6 O at 1.89–2.12 Å
Fe ×2 at 0.0000 0.3351 0.2500; neighbours 6 O at 1.97–2.07 Å
O ×4 at 0.2311 0.6146 0.4164; neighbours 1 Ta at 1.89 Å, 2 Fe at 2.00–2.07 Å
O ×4 at 0.2742 0.8874 0.9220; neighbours 1 Fe at 1.97 Å, 2 Ta at 1.97–2.12 Å
Volume 64.6 Å³ per formula unit, formation energy −15.16 eV per formula unit

### Li3CrTi3O8
Space group R-3m (No. 166), 45 atoms in the conventional cell
Cell: a = 5.837 Å, c = 14.546 Å
Li ×9 at 0.6667 0.8333 0.8333; neighbours 6 O at 2.12–2.15 Å
Ti ×9 at 0.0000 0.5000 0.0000; neighbours 6 O at 2.01–2.04 Å
Cr ×3 at 0.3333 0.6667 0.6667; neighbours 6 O at 1.97 Å
O ×6 at 0.0000 0.0000 0.7454; neighbours 3 Ti at 2.04 Å, 3 Li at 2.12 Å
O ×18 at 0.0056 0.5028 0.7402; neighbours 1 Cr at 1.97 Å, 2 Ti at 2.01 Å, 2 Li at 2.15 Å
Volume 143.1 Å³ per formula unit, formation energy −41.88 eV per formula unit
Same arrangement of atoms: Mg3Ni3MnO8, Li3Co3CrO8, Li3Fe3SbO8, Li3Co3NiO8

### CaCu2As2
Space group C2/m (No. 12), 10 atoms in the conventional cell
Cell: a = 10.911 Å, b = 4.124 Å, c = 4.225 Å, β = 111.74 °
Ca ×2 at 0.0000 0.0000 0.0000; neighbours 8 As at 3.03–3.40 Å, 8 Cu at 3.12–3.42 Å, 4 Ca at 4.12–4.22 Å
Cu ×4 at 0.2543 0.5000 0.3181; neighbours 4 As at 2.46–2.52 Å, 2 Cu at 2.59 Å, 4 Ca at 3.12–3.42 Å
As ×4 at 0.1241 0.5000 0.6866; neighbours 4 Cu at 2.46–2.52 Å, 1 As at 2.58 Å, 4 Ca at 3.03–3.40 Å
Volume 88.3 Å³ per formula unit, formation energy −2.88 eV per formula unit

### Na2MnP2O7F3
Space group P1 (No. 1), 15 atoms in the conventional cell
Cell: a = 4.425 Å, b = 5.851 Å, c = 8.155 Å, α = 97.83 °, β = 99.67 °, γ = 102.13 °
Na ×1 at 0.7891 0.0762 0.2956; neighbours 4 O at 2.29–2.56 Å, 3 F at 2.39–2.52 Å
Na ×1 at 0.3687 0.8342 0.8705; neighbours 5 O at 2.31–2.73 Å, 1 F at 2.52 Å
Mn ×1 at 0.5479 0.4825 0.1603; neighbours 2 F at 1.80 Å, 4 O at 1.87–1.89 Å
P ×1 at 0.9245 0.2718 0.9060; neighbours 3 O at 1.47–1.55 Å, 1 F at 1.54 Å
P ×1 at 0.1812 0.6862 0.4204; neighbours 4 O at 1.51–1.54 Å
O ×1 at 0.2189 0.4750 0.9805; neighbours 1 P at 1.54 Å, 1 Mn at 1.87 Å, 1 Na at 2.41 Å
O ×1 at 0.6895 0.2526 0.0267; neighbours 1 P at 1.55 Å, 1 Mn at 1.89 Å, 2 Na at 2.56–2.59 Å
O ×1 at 0.4164 0.7071 0.3014; neighbours 1 P at 1.54 Å, 1 Mn at 1.88 Å, 1 Na at 2.44 Å
O ×1 at 0.3162 0.6446 0.5962; neighbours 1 P at 1.53 Å, 1 Na at 2.31 Å
O ×1 at 0.8848 0.4888 0.3380; neighbours 1 P at 1.54 Å, 1 Mn at 1.89 Å, 1 Na at 2.33 Å
O ×1 at 0.9694 0.0358 0.8452; neighbours 1 P at 1.47 Å, 2 Na at 2.32–2.73 Å
O ×1 at 0.1250 0.9290 0.4752; neighbours 1 P at 1.51 Å, 1 Na at 2.29 Å
F ×1 at 0.3245 0.2342 0.2313; neighbours 1 Mn at 1.80 Å, 2 Na at 2.43–2.52 Å
F ×1 at 0.7678 0.7347 0.0922; neighbours 1 Mn at 1.80 Å, 2 Na at 2.39–2.52 Å
F ×1 at 0.7653 0.3748 0.7590; neighbours 1 P at 1.54 Å
Volume 200.2 Å³ per formula unit, formation energy −34.73 eV per formula unit